# Q2Ni15B9 (Cmce), Q = Dy, Ho, Er and Tm (computed, ±1.2 kcal/mol per atom)

compound   a (Å)   b (Å)   c (Å)   Q–Ni distance (Å)  energy of formation (kcal/mol)
Dy2Ni15B9  15.793  11.593  11.222  2.71               -236
Ho2Ni15B9  15.789  11.581  11.209  2.70               -238
Er2Ni15B9  15.783  11.569  11.196  2.70               -239
Tm2Ni15B9  15.776  11.561  11.185  2.70               -239